## Mixtures of solids and their lowest-energy products at 0 K (computed, machine-learned potential)

6 GeF2 + 4 Rh -> 3 GeF4 + Rh2Ge + 2 RhGe
Formation energies (eV): GeF2 -6.493; Rh 0.000; GeF4 -12.812; Rh2Ge -1.518; RhGe -1.177.
ΔE = 3×(-12.812) + 1×(-1.518) + 2×(-1.177) − 6×(-6.493) − 4×(0.000) ≈ -3.35 ± 0.4 eV

ScN + TmN: no products of lower energy found

3 CuSe + 2 Rh -> 3 Cu + Rh2Se3
Formation energies (eV): CuSe -0.433; Rh 0.000; Cu 0.000; Rh2Se3 -2.530.
ΔE = 3×(0.000) + 1×(-2.530) − 3×(-0.433) − 2×(0.000) ≈ -1.23 ± 0.3 eV

2 LaF3 + 3 Sm -> 2 La + 3 SmF2
Formation energies (eV): LaF3 -17.874; Sm 0.000; La 0.000; SmF2 -12.239.
ΔE = 2×(0.000) + 3×(-12.239) − 2×(-17.874) − 3×(0.000) ≈ -0.97 ± 0.2 eV


CoF2 + Cd → Co + CdF2
Formation energies (kJ/mol): CoF2 -673; Cd 0; Co 0; CdF2 -705.
ΔE = 1×(0) + 1×(-705) − 1×(-673) − 1×(0) = -32 ± 8 kJ/mol

ErCl3 + Sn: no products of lower energy found

LuI3 + GeI4: no products of lower energy found

Ac2O3 + WO3: no products of lower energy found

YI3 + AsI3: no products of lower energy found

3 RuS2 + 4 Ac → 3 Ru + 2 Ac2S3
Formation energies (kJ/mol): RuS2 -203; Ac 0; Ru 0; Ac2S3 -1200.
ΔE = 3×(0) + 2×(-1200) − 3×(-203) − 4×(0) = -1791 ± 110 kJ/mol

ErN + Sc → Er + ScN
Formation energies (kJ/mol): ErN -377; Sc 0; Er 0; ScN -412.
ΔE = 1×(0) + 1×(-412) − 1×(-377) − 1×(0) = -35 ± 20 kJ/mol

SbF3 + AsF3: no products of lower energy found

LaI3 + Ho: no products of lower energy found

BaI2 + YI3: no products of lower energy found


3 Li2O + 2 Lu ⟶ 6 Li + Lu2O3   -1.19 ± 0.2 eV
3 ZnS + 2 La ⟶ 3 Zn + La2S3   -6.17 ± 0.3 eV
As2O5 + Bi2O3 ⟶ 2 BiAsO4   -2.05 ± 0.2 eV